# Relaxed crystal structures (calculated, machine-learned potential, ±0.03 eV per atom)

### Na5Zr2Ta2Si5PO24
Space group P1 (No. 1), 117 atoms in the conventional cell
Cell: a = 8.947 Å, b = 8.961 Å, c = 22.173 Å, α = 90.06 °, β = 90.10 °, γ = 119.94 °
Na: neighbours 6 to 8 O at 2.32–3.05 Å
Zr: neighbours 6 O at 1.98–2.23 Å
Ta: neighbours 6 O at 1.88–2.08 Å
Si: neighbours 4 O at 1.58–1.67 Å
P: neighbours 4 O at 1.50–1.56 Å
O: neighbours 0 to 1 Si at 1.58–1.67 Å, 0 to 1 Zr at 1.98–2.23 Å, 0 to 3 Na at 2.32–3.05 Å, 0 to 1 Ta at 1.88–2.08 Å, 0 to 1 P at 1.50–1.56 Å
Volume 513.5 Å³ per formula unit, formation energy -118.22 eV per formula unit

---

### NaCaGaSi2O7
Space group P2_12_12_1 (No. 19), 48 atoms in the conventional cell
Cell: a = 7.676 Å, b = 7.712 Å, c = 10.033 Å
Na ×4 at 0.9064 0.3149 0.4991; neighbours 8 O at 2.35–3.04 Å
Ca ×4 at 0.5939 0.6579 0.5070; neighbours 8 O at 2.39–2.73 Å
Ga ×4 at 0.7541 0.0027 0.7512; neighbours 4 O at 1.82–1.84 Å
Si ×4 at 0.3923 0.8721 0.7257; neighbours 4 O at 1.57–1.65 Å
Si ×4 at 0.1107 0.1547 0.7188; neighbours 4 O at 1.59–1.66 Å
O ×4 at 0.2539 0.0120 0.6611; neighbours 2 Si at 1.65 Å, 1 Na at 2.39 Å, 1 Ca at 2.46 Å
O ×4 at 0.9324 0.0833 0.6495; neighbours 1 Si at 1.63 Å, 1 Ga at 1.82 Å, 1 Na at 2.35 Å, 1 Ca at 2.73 Å
O ×4 at 0.3307 0.6895 0.6549; neighbours 1 Si at 1.65 Å, 1 Ga at 1.84 Å, 2 Ca at 2.52–2.71 Å
O ×4 at 0.5771 0.9117 0.6508; neighbours 1 Si at 1.63 Å, 1 Ga at 1.83 Å, 1 Ca at 2.44 Å, 1 Na at 2.90 Å
O ×4 at 0.1620 0.3328 0.6410; neighbours 1 Si at 1.63 Å, 1 Ga at 1.82 Å, 2 Na at 2.43–2.61 Å
O ×4 at 0.8897 0.6743 0.6236; neighbours 1 Si at 1.59 Å, 2 Ca at 2.42–2.56 Å, 1 Na at 3.04 Å
O ×4 at 0.6017 0.3837 0.6179; neighbours 1 Si at 1.57 Å, 1 Ca at 2.39 Å, 2 Na at 2.44–2.68 Å
Volume 148.5 Å³ per formula unit, formation energy -35.86 eV per formula unit